# Relaxed crystal structures (computed, ±0.05 eV per atom)

Na2HTeSO5F3
Space group P2_1/c (No. 14), 52 atoms in the conventional cell
Cell: a = 8.053 Å, b = 7.522 Å, c = 10.610 Å, β = 91.04 °
Na ×4 at 0.9270 0.5179 0.7467
Na ×4 at 0.7321 0.7953 0.5262
Te ×4 at 0.3988 0.5591 0.7145
H ×4 at 0.4393 0.8721 0.9229
S ×4 at 0.1346 0.7607 0.5043
O ×4 at 0.5490 0.8572 0.8841
O ×4 at 0.1811 0.9353 0.5537
O ×4 at 0.2802 0.6331 0.5261
O ×4 at 0.9927 0.6903 0.5717
O ×4 at 0.1060 0.7362 0.8678
F ×4 at 0.5237 0.9374 0.6359
F ×4 at 0.8001 0.9178 0.7584
F ×4 at 0.6435 0.6006 0.6835
Volume 160.6 Å³ per formula unit, formation energy −25.32 eV per formula unit

---

NiH12SiO6F6
Space group R-3 (No. 148), 78 atoms in the conventional cell
Cell: a = 9.249 Å, c = 9.430 Å
Si ×3 at 0.0000 0.0000 0.5000
Ni ×3 at 0.6667 0.3333 0.3333
H ×18 at 0.8412 0.0293 0.2207
H ×18 at 0.6269 0.7664 0.5509
O ×18 at 0.5168 0.6685 0.5447
F ×18 at 0.9269 0.0982 0.3968
Volume 232.9 Å³ per formula unit, formation energy −45.42 eV per formula unit
Same arrangement of atoms: ZnH12SiO6F6, NiH12GeO6F6, CoH12SiO6F6